## Mg14LaY polymorphs (calculated, ±10 kJ/mol)

A) P-6m2, 396.6 Å³ per formula unit, energy above the lowest 75.9 kJ/mol; a = 6.665 Å, c = 10.312 Å
   La (0.000, 0.000, 0.500): 12 Mg at 3.28–3.33 Å
   Y (0.000, 0.000, 0.000): 12 Mg at 3.22–3.33 Å
   Mg (0.005, 0.503, 0.000): 10 Mg at 3.16–3.38 Å, 2 Y at 3.33 Å
   Mg (0.013, 0.507, 0.500): 10 Mg at 3.20–3.47 Å, 2 La at 3.33 Å
   Mg (0.171, 0.829, 0.246): 10 Mg at 3.16–3.42 Å, 1 Y at 3.22 Å, 1 La at 3.28 Å
   Mg (0.667, 0.333, 0.254): 12 Mg at 3.23–3.33 Å
B) P-4m2, 387.6 Å³ per formula unit, energy above the lowest 0.0 kJ/mol; a = 7.059 Å, c = 7.778 Å
   La (0.000, 0.000, 0.500): 14 Mg at 3.28–3.89 Å
   Y (0.500, 0.500, 0.500): 14 Mg at 3.24–3.89 Å
   Mg (0.500, 0.500, 0.000): 8 Mg at 3.06 Å, 2 Y at 3.89 Å
   Mg (0.000, 0.000, 0.000): 8 Mg at 3.11 Å, 2 La at 3.89 Å
   Mg (0.500, 0.000, 0.525): 9 Mg at 3.21–3.31 Å, 2 Y at 3.53 Å, 2 La at 3.53 Å
   Mg (0.500, 0.000, 0.947): 9 Mg at 3.06–3.28 Å
   Mg (0.230, 0.276, 0.768): 8 Mg at 3.06–3.31 Å, 1 Y at 3.24 Å, 1 La at 3.28 Å

---

## Relaxed crystal structures (±0.05 eV per atom)

### LaYCo8B2
Space group P6/mmm (No. 191), 12 atoms in the conventional cell
Cell: a = 5.081 Å, c = 6.849 Å
La ×1 at 0.0000 0.0000 0.0000; neighbours 18 Co at 2.93–3.23 Å, 2 Y at 3.42 Å, 6 La at 5.08 Å
Y ×1 at 0.0000 0.0000 0.5000; neighbours 12 Co at 2.91 Å, 6 B at 2.93 Å, 2 La at 3.42 Å
Co ×6 at 0.5000 0.0000 0.7079; neighbours 2 B at 2.04 Å, 7 Co at 2.48–2.85 Å, 2 Y at 2.91 Å, 2 La at 3.23 Å
Co ×2 at 0.3333 0.6667 0.0000; neighbours 9 Co at 2.48–2.93 Å, 3 La at 2.93 Å
B ×2 at 0.3333 0.6667 0.5000; neighbours 6 Co at 2.04 Å, 3 Y at 2.93 Å
Volume 153.2 Å³ per formula unit, formation energy -2.74 eV per formula unit

### Li34Sb8S7
Space group I4/m (No. 87), 98 atoms in the conventional cell
Cell: a = 9.580 Å, c = 19.031 Å
Li ×16 at 0.5830 0.3022 0.4275; neighbours 2 S at 2.48–2.51 Å, 2 Sb at 2.76–2.81 Å
Li ×8 at 0.7235 0.8603 0.5000; neighbours 2 S at 2.35–2.39 Å, 2 Li at 2.85 Å, 2 Sb at 3.16 Å
Li ×16 at 0.7769 0.0729 0.3750; neighbours 2 S at 2.50–2.56 Å, 2 Li at 2.94–2.97 Å, 2 Sb at 2.96–3.00 Å
Li ×16 at 0.8054 0.9115 0.2423; neighbours 1 S at 2.51 Å, 3 Sb at 2.78–2.84 Å, 4 Li at 2.90–3.05 Å
Li ×8 at 0.0000 0.5000 0.0694; neighbours 2 S at 2.42 Å, 5 Li at 2.64–2.94 Å, 2 Sb at 2.71 Å
Li ×4 at 0.0000 0.5000 0.2500; neighbours 4 Sb at 2.79 Å, 4 Li at 3.05 Å
Sb ×16 at 0.8125 0.3775 0.3440; neighbours 10 Li at 2.71–3.16 Å
S ×2 at 0.0000 0.0000 0.0000; neighbours 8 Li at 2.48 Å
S ×8 at 0.6831 0.1069 0.5000; neighbours 8 Li at 2.35–2.56 Å
S ×4 at 0.0000 0.0000 0.3181; neighbours 8 Li at 2.50 Å
Volume 873.2 Å³ per formula unit, formation energy -47.26 eV per formula unit

### LiFe4B4O12
Space group P-1 (No. 2), 42 atoms in the conventional cell
Cell: a = 5.128 Å, b = 5.189 Å, c = 19.871 Å, α = 88.37 °, β = 87.86 °, γ = 60.53 °
Li ×2 at 0.6752 0.8425 0.8215; neighbours 4 O at 1.88–2.06 Å
Fe ×2 at 0.6828 0.4733 0.9354; neighbours 5 O at 1.86–2.05 Å
Fe ×2 at 0.6778 0.4979 0.4362; neighbours 5 O at 1.83–2.04 Å
Fe ×2 at 0.0151 0.1751 0.8098; neighbours 5 O at 1.91–2.13 Å
Fe ×2 at 0.9993 0.1718 0.3122; neighbours 5 O at 1.85–2.07 Å
B ×2 at 0.3444 0.4971 0.8118; neighbours 3 O at 1.34–1.40 Å
B ×2 at 0.3357 0.5023 0.3111; neighbours 3 O at 1.35–1.39 Å
B ×2 at 0.0120 0.8202 0.9344; neighbours 3 O at 1.35–1.39 Å
B ×2 at 0.0069 0.8404 0.4364; neighbours 3 O at 1.34–1.39 Å
O ×2 at 0.2697 0.6058 0.9649; neighbours 1 B at 1.39 Å, 2 Fe at 1.95–2.01 Å
O ×2 at 0.2690 0.6290 0.4660; neighbours 1 B at 1.39 Å, 2 Fe at 1.93–2.02 Å
O ×2 at 0.0966 0.7544 0.7892; neighbours 1 B at 1.39 Å, 1 Li at 2.06 Å, 2 Fe at 2.06 Å
O ×2 at 0.5854 0.5197 0.8352; neighbours 1 B at 1.40 Å, 1 Li at 1.95 Å, 2 Fe at 2.05–2.10 Å
O ×2 at 0.1149 0.7755 0.2892; neighbours 1 B at 1.38 Å, 2 Fe at 1.90–2.07 Å
O ×2 at 0.5925 0.4822 0.3373; neighbours 1 B at 1.39 Å, 2 Fe at 1.96–2.04 Å
O ×2 at 0.9962 0.0841 0.9148; neighbours 1 B at 1.38 Å, 2 Fe at 1.91–2.13 Å
O ×2 at 0.6439 0.7675 0.1882; neighbours 1 B at 1.34 Å, 1 Li at 1.88 Å, 1 Fe at 1.91 Å
O ×2 at 0.0012 0.0983 0.4125; neighbours 1 B at 1.39 Å, 2 Fe at 1.97–2.02 Å
O ×2 at 0.6924 0.7404 0.6967; neighbours 1 B at 1.35 Å, 1 Fe at 1.85 Å
O ×2 at 0.7865 0.7683 0.9205; neighbours 1 B at 1.35 Å, 1 Fe at 1.86 Å, 1 Li at 2.04 Å
O ×2 at 0.7743 0.7942 0.4303; neighbours 1 B at 1.34 Å, 1 Fe at 1.83 Å
Volume 230.0 Å³ per formula unit, formation energy -45.02 eV per formula unit

### RbLiMg14
Space group Amm2 (No. 38), 32 atoms in the conventional cell
Cell: a = 10.739 Å, b = 6.373 Å, c = 11.555 Å
Rb ×2 at 0.5000 0.0000 0.6758; neighbours 2 Li at 3.19 Å, 14 Mg at 3.28–4.47 Å
Li ×2 at 0.5000 0.5000 0.6655; neighbours 2 Rb at 3.19 Å, 4 Mg at 3.20 Å
Mg ×2 at 0.0000 0.5000 0.6699; neighbours 12 Mg at 3.14–3.35 Å
Mg ×2 at 0.0000 0.0000 0.6672; neighbours 12 Mg at 3.16–3.30 Å
Mg ×4 at 0.5000 0.7476 0.4246; neighbours 8 Mg at 3.16–3.43 Å, 1 Li at 3.20 Å, 2 Rb at 3.28–3.32 Å
Mg ×4 at 0.0000 0.7539 0.4155; neighbours 12 Mg at 3.11–3.35 Å
Mg ×8 at 0.2336 0.7453 0.5773; neighbours 10 Mg at 3.13–3.40 Å, 1 Rb at 3.48 Å
Mg ×4 at 0.2590 0.0000 0.3290; neighbours 11 Mg at 3.20–3.35 Å, 1 Li at 3.20 Å, 2 Rb at 4.47 Å
Mg ×4 at 0.2324 0.5000 0.3359; neighbours 11 Mg at 3.11–3.43 Å, 1 Rb at 3.42 Å
Volume 395.4 Å³ per formula unit, formation energy 1.94 eV per formula unit

### Pd
Space group P6_3/mmc (No. 194), 2 atoms in the conventional cell
Cell: a = 2.724 Å, c = 4.546 Å
Pd ×2 at 0.6667 0.3333 0.7500; neighbours 12 Pd at 2.72–2.76 Å
Volume 14.6 Å³ per formula unit, formation energy 0.03 eV per formula unit

### K2MnI4
Space group P2_1/m (No. 11), 14 atoms in the conventional cell
Cell: a = 7.858 Å, b = 8.076 Å, c = 9.478 Å, β = 107.92 °
K ×2 at 0.7225 0.2500 0.5556; neighbours 8 I at 3.49–4.30 Å
K ×2 at 0.7465 0.2500 0.0624; neighbours 8 I at 3.49–4.25 Å
Mn ×2 at 0.2702 0.2500 0.6960; neighbours 4 I at 2.69–2.71 Å
I ×2 at 0.0807 0.2500 0.4060; neighbours 1 Mn at 2.69 Å, 4 K at 3.50–4.30 Å
I ×4 at 0.4944 0.0058 0.2433; neighbours 1 Mn at 2.71 Å, 4 K at 3.55–3.59 Å
I ×2 at 0.0771 0.2500 0.8862; neighbours 1 Mn at 2.69 Å, 4 K at 3.49–4.25 Å
Volume 286.1 Å³ per formula unit, formation energy -9.37 eV per formula unit

---

## LaY polymorphs (±7 meV/atom)

a) R3m, 69.5 Å³ per formula unit, energy above the lowest 0 meV/atom; a = 3.683 Å, c = 53.261 Å
   La (0.667, 0.333, 0.336): 3 Y at 3.62 Å, 9 La at 3.68–3.80 Å
   La (0.000, 0.000, 0.499): 6 Y at 3.63–3.64 Å, 6 La at 3.68 Å
   La (0.000, 0.000, 0.610): 3 Y at 3.64 Å, 9 La at 3.68–3.80 Å
   Y (0.667, 0.333, 0.444): 9 Y at 3.53–3.68 Å, 3 La at 3.64 Å
   Y (0.333, 0.667, 0.554): 6 La at 3.63 Å, 6 Y at 3.68 Å
   Y (0.000, 0.000, 0.391): 9 Y at 3.53–3.68 Å, 3 La at 3.62 Å

b) R3m, 70.1 Å³ per formula unit, energy above the lowest 29 meV/atom; a = 3.682 Å, c = 53.720 Å
   La (0.333, 0.667, 0.053): 3 Y at 3.66 Å, 9 La at 3.68–3.83 Å
   La (0.667, 0.333, 0.223): 6 Y at 3.65–3.68 Å, 6 La at 3.68 Å
   La (0.000, 0.000, 0.113): 3 Y at 3.63 Å, 9 La at 3.68–3.83 Å
   Y (0.333, 0.667, 0.279): 9 Y at 3.53–3.68 Å, 3 La at 3.65 Å
   Y (0.667, 0.333, 0.331): 9 Y at 3.53–3.68 Å, 3 La at 3.66 Å
   Y (0.333, 0.667, 0.167): 6 La at 3.63–3.68 Å, 6 Y at 3.68 Å

c) P6_3/mmc, 70.0 Å³ per formula unit, energy above the lowest 47 meV/atom; a = 3.681 Å, c = 11.940 Å
   La (0.667, 0.333, 0.250): 6 Y at 3.66 Å, 6 La at 3.68 Å
   Y (0.000, 0.000, 0.500): 6 La at 3.66 Å, 6 Y at 3.68 Å

---

## LaYCo10 polymorphs

1) Pmmm, 178.9 Å³ per formula unit, relative energy 113 meV/atom; a = 3.963 Å, b = 6.570 Å, c = 6.870 Å
   La (0.000, 0.000, 0.000): 14 Co at 3.12–3.29 Å, 2 La at 3.96 Å, 4 Y at 3.97 Å
   Y (0.500, 0.000, 0.500): 14 Co at 3.11–3.29 Å, 2 Y at 3.96 Å, 4 La at 3.97 Å
   Co (0.500, 0.322, 0.832): 10 Co at 2.29–3.29 Å, 1 Y at 3.11 Å, 2 La at 3.12 Å
   Co (0.000, 0.320, 0.665): 10 Co at 2.27–3.28 Å, 2 Y at 3.11 Å, 1 La at 3.12 Å
   Co (0.500, 0.500, 0.500): 12 Co at 2.56 Å, 2 Y at 3.29 Å
   Co (0.000, 0.500, 0.000): 12 Co at 2.57 Å, 2 La at 3.29 Å
2) Pmmm, 171.0 Å³ per formula unit, relative energy 0 meV/atom; a = 3.940 Å, b = 4.994 Å, c = 8.692 Å
   La (0.000, 0.500, 0.500): 18 Co at 2.92–3.24 Å, 4 La at 3.94–4.99 Å
   Y (0.000, 0.000, 0.000): 18 Co at 2.83–3.18 Å, 2 Y at 3.94 Å
   Co (0.000, 0.500, 0.838): 9 Co at 2.42–2.88 Å, 2 Y at 2.87 Å, 1 La at 2.94 Å
   Co (0.000, 0.000, 0.326): 9 Co at 2.43–3.03 Å, 1 Y at 2.83 Å, 2 La at 2.92 Å
   Co (0.500, 0.500, 0.000): 8 Co at 2.42–2.47 Å, 4 Y at 3.18 Å
   Co (0.500, 0.000, 0.500): 8 Co at 2.48–2.55 Å, 4 La at 3.18 Å
   Co (0.500, 0.755, 0.757): 8 Co at 2.43–2.55 Å, 2 Y at 3.14 Å, 2 La at 3.24 Å

---

## LaY3 polymorphs

1) I4/mmm, 135.1 Å³ per formula unit, relative energy 2 meV/atom
   La: 12 Y at 3.62–3.64 Å, 4 La at 5.15 Å
   Y: 4 La at 3.62 Å, 8 Y at 3.62–3.64 Å
   Y: 8 Y at 3.62 Å, 4 La at 3.64 Å

2) Pm-3m, 135.1 Å³ per formula unit, relative energy 0 meV/atom
   La: 12 Y at 3.63 Å, 6 La at 5.13 Å
   Y: 8 Y at 3.63 Å, 4 La at 3.63 Å

---

## Mg6LaY polymorphs (±5 kJ/mol)

A) Cmmm, 211.0 Å³ per formula unit, energy above the lowest 35.4 kJ/mol; a = 9.380 Å, b = 9.420 Å, c = 4.775 Å
   La (0.000, 0.000, 0.500): 12 Mg at 3.32–3.38 Å, 4 Y at 4.69–4.71 Å, 2 La at 4.77 Å
   Y (0.000, 0.500, 0.500): 12 Mg at 3.31 Å, 4 La at 4.69–4.71 Å
   Mg (0.750, 0.750, 0.500): 2 La at 3.32 Å, 2 Y at 3.32 Å, 8 Mg at 3.35 Å
   Mg (0.745, 0.000, 0.000): 8 Mg at 3.26–3.39 Å, 2 Y at 3.31 Å, 2 La at 3.38 Å
   Mg (0.000, 0.745, 0.000): 8 Mg at 3.26–3.39 Å, 2 Y at 3.32 Å, 2 La at 3.38 Å

B) P-6m2, 207.1 Å³ per formula unit, energy above the lowest 18.0 kJ/mol; a = 6.778 Å, c = 5.204 Å
   La (0.333, 0.667, 0.500): 12 Mg at 3.30–3.39 Å, 6 Y at 4.70 Å
   Y (0.667, 0.333, 0.000): 12 Mg at 3.28–3.39 Å, 6 La at 4.70 Å
   Mg (0.680, 0.840, 0.000): 6 Mg at 3.22–3.25 Å, 2 La at 3.30 Å, 2 Y at 3.39 Å
   Mg (0.326, 0.163, 0.500): 8 Mg at 3.22–3.47 Å, 2 Y at 3.28 Å, 2 La at 3.39 Å

C) R-3m, 200.7 Å³ per formula unit, energy above the lowest 0.0 kJ/mol; a = 5.211 Å, c = 25.600 Å
   La (0.000, 0.000, 0.000): 14 Mg at 3.21–3.70 Å
   Y (0.333, 0.667, 0.167): 14 Mg at 3.14–3.67 Å
   Mg (0.333, 0.667, 0.289): 1 Y at 3.14 Å, 4 Mg at 3.18–3.29 Å, 3 La at 3.21 Å
   Mg (0.000, 0.000, 0.127): 4 Mg at 3.12–3.20 Å, 3 Y at 3.17 Å, 1 La at 3.25 Å
   Mg (0.000, 0.000, 0.249): 8 Mg at 3.12–3.29 Å, 3 Y at 3.67 Å, 3 La at 3.70 Å

---

## Relaxed crystal structure (±1.2 kcal/mol per atom)

### La3YSb3
Space group C2 (No. 5), 28 atoms in the conventional cell
Cell: a = 13.352 Å, b = 9.488 Å, c = 9.475 Å, β = 134.72 °
La ×4 at 0.4340 0.4329 0.1124
La ×4 at 0.3241 0.8200 0.7515
La ×4 at 0.1779 0.1739 0.6046
Y ×4 at 0.9286 0.5714 0.2465
Sb ×2 at 0.5000 0.3636 0.5000
Sb ×2 at 0.0000 0.6258 0.0000
Sb ×4 at 0.2370 0.5010 0.6190
Sb ×4 at 0.6316 0.7563 0.8793
Volume 213.2 Å³ per formula unit, formation energy -204 kcal/mol

---

## Relaxed crystal structures (±0.05 eV/atom)

### Na2La2Y2SiS5O24
Space group P1 (No. 1), 108 atoms in the conventional cell
Cell: a = 8.802 Å, b = 8.834 Å, c = 23.338 Å, α = 88.71 °, β = 89.26 °, γ = 61.75 °
Na: neighbours 6 O at 2.19–3.01 Å
La: neighbours 7 to 9 O at 2.11–3.27 Å
Y: neighbours 6 to 8 O at 2.01–2.71 Å
Si: neighbours 4 O at 1.60–1.66 Å
S: neighbours 4 O at 1.45–1.51 Å
O: neighbours 0 to 1 Si at 1.60–1.66 Å, 0 to 2 La at 2.11–3.27 Å, 0 to 1 Na at 2.19–3.01 Å, 0 to 1 S at 1.45–1.51 Å, 0 to 2 Y at 2.01–2.71 Å
Volume 532.7 Å³ per formula unit, formation energy -2.536 eV/atom

---

### Sr2InUO6
Space group Fm-3m (No. 225), 40 atoms in the conventional cell
Cell: a = 8.438 Å
Sr ×8 at 0.7500 0.2500 0.2500; neighbours 12 O at 2.98 Å
U ×4 at 0.5000 0.5000 0.5000; neighbours 6 O at 2.11 Å
In ×4 at 0.0000 0.0000 0.0000; neighbours 6 O at 2.11 Å
O ×24 at 0.7500 0.0000 0.0000; neighbours 1 In at 2.11 Å, 1 U at 2.11 Å, 4 Sr at 2.98 Å
Volume 150.2 Å³ per formula unit, formation energy -3.032 eV/atom
Same arrangement of atoms: K2NaAsF6, Rb2AgPrBr6, Ba2TmRuO6, K2CuMoCl6

---

### Na7Ga13
Space group R-3m (No. 166), 360 atoms in the conventional cell
Cell: a = 14.844 Å, c = 38.577 Å
Na ×36 at 0.3750 0.9977 0.8768; neighbours 10 Ga at 3.08–3.39 Å, 6 Na at 3.37–3.68 Å
Na ×18 at 0.8730 0.1270 0.9992; neighbours 10 Ga at 3.16–3.29 Å, 6 Na at 3.26–3.72 Å
Na ×18 at 0.5793 0.7896 0.9297; neighbours 12 Ga at 2.93–3.26 Å, 4 Na at 3.32–3.48 Å
Na ×6 at 0.6667 0.3333 0.9536; neighbours 12 Ga at 3.04–3.15 Å, 4 Na at 3.50 Å
Na ×18 at 0.2018 0.1009 0.8573; neighbours 8 Ga at 3.09–3.27 Å, 5 Na at 3.59–3.69 Å
Na ×6 at 0.3333 0.6667 0.7120; neighbours 6 Ga at 3.02 Å, 7 Na at 3.49–3.72 Å
Na ×18 at 0.5377 0.0754 0.7432; neighbours 11 Ga at 3.05–3.35 Å, 5 Na at 3.37–3.69 Å
Na ×6 at 0.0000 0.0000 0.7111; neighbours 12 Ga at 3.02–3.15 Å, 4 Na at 3.32–3.50 Å
Ga ×18 at 0.4338 0.2169 0.7264; neighbours 6 Ga at 2.60–2.76 Å, 5 Na at 3.04–3.34 Å
Ga ×18 at 0.5417 0.7709 0.8545; neighbours 4 Ga at 2.52–2.64 Å, 5 Na at 2.94–3.16 Å
Ga ×18 at 0.5955 0.7977 0.7916; neighbours 4 Ga at 2.52–2.67 Å, 5 Na at 2.93–3.14 Å
Ga ×18 at 0.4542 0.2271 0.8459; neighbours 5 Ga at 2.66–2.90 Å, 6 Na at 3.05–3.27 Å
Ga ×18 at 0.6062 0.3938 0.8826; neighbours 6 Ga at 2.65–2.76 Å, 5 Na at 3.15–3.32 Å
Ga ×36 at 0.1917 0.1924 0.9289; neighbours 4 Ga at 2.66–2.87 Å, 7 Na at 3.02–3.39 Å
Ga ×36 at 0.9998 0.6526 0.9635; neighbours 6 Ga at 2.63–2.81 Å, 5 Na at 3.04–3.37 Å
Ga ×18 at 0.9373 0.8746 0.7814; neighbours 5 Ga at 2.58–2.79 Å, 6 Na at 3.09–3.24 Å
Ga ×18 at 0.8842 0.7683 0.7247; neighbours 6 Ga at 2.58–2.75 Å, 5 Na at 3.02–3.37 Å
Ga ×36 at 0.6645 0.1568 0.6677; neighbours 6 Ga at 2.56–2.74 Å, 5 Na at 3.14–3.35 Å
Volume 409.0 Å³ per formula unit, formation energy -0.187 eV/atom

---

### Hg4As2Br3
Space group Pa-3 (No. 205), 72 atoms in the conventional cell
Cell: a = 12.558 Å
Hg ×24 at 0.0262 0.9985 0.2541; neighbours 2 As at 2.50–2.52 Å, 2 Br at 2.85–3.17 Å
Hg ×8 at 0.2169 0.2169 0.2169; neighbours 1 As at 2.53 Å, 3 Br at 2.79 Å
As ×8 at 0.4451 0.4451 0.4451; neighbours 1 As at 2.39 Å, 3 Hg at 2.52 Å
As ×8 at 0.1008 0.1008 0.1008; neighbours 4 Hg at 2.50–2.53 Å
Br ×24 at 0.1912 0.4336 0.2571; neighbours 3 Hg at 2.79–3.17 Å
Volume 247.6 Å³ per formula unit, formation energy -0.336 eV/atom
Same arrangement of atoms: Cd4As2I3, Cd4P2Cl3, Cd4P2Br3, Cd4Sb2I3